## XRh4B4, X = Ce, Pr, Nd, Gd, Tb, Dy, Ho, Er, Tm and Lu, space group P4_2/nmc (No. 137) (computed, ±0.05 eV/atom)

CeRh4B4: a 5.321 Å; c 7.466 Å; volume per formula unit 105.7 Å³; formation energy from the elements -0.575 eV/atom. PrRh4B4: a 5.327 Å; c 7.465 Å; volume per formula unit 105.9 Å³; formation energy from the elements -0.555 eV/atom. NdRh4B4: a 5.321 Å; c 7.450 Å; volume per formula unit 105.5 Å³; formation energy from the elements -0.558 eV/atom. GdRh4B4: a 5.299 Å; c 7.413 Å; volume per formula unit 104.1 Å³; formation energy from the elements -0.571 eV/atom. TbRh4B4: a 5.294 Å; c 7.396 Å; volume per formula unit 103.7 Å³; formation energy from the elements -0.576 eV/atom. DyRh4B4: a 5.290 Å; c 7.384 Å; volume per formula unit 103.3 Å³; formation energy from the elements -0.579 eV/atom. HoRh4B4: a 5.286 Å; c 7.375 Å; volume per formula unit 103.0 Å³; formation energy from the elements -0.580 eV/atom. ErRh4B4: a 5.281 Å; c 7.366 Å; volume per formula unit 102.7 Å³; formation energy from the elements -0.580 eV/atom. TmRh4B4: a 5.279 Å; c 7.358 Å; volume per formula unit 102.5 Å³; formation energy from the elements -0.573 eV/atom. LuRh4B4: a 5.272 Å; c 7.341 Å; volume per formula unit 102.0 Å³; formation energy from the elements -0.570 eV/atom.

* * *

## ERhIn5, E = Ce, Nd, Gd, Tm and Yb, space group P4/mmm (No. 123) (±0.05 eV per atom)

| compound | a (Å) | c (Å) | volume per formula unit (Å³) | formation energy from the elements (eV per formula unit) |
| --- | --- | --- | --- | --- |
| CeRhIn5 | 4.606 | 7.466 | 158.4 | -4.15 |
| NdRhIn5 | 4.596 | 7.456 | 157.5 | -4.13 |
| GdRhIn5 | 4.570 | 7.404 | 154.7 | -3.92 |
| TmRhIn5 | 4.550 | 7.333 | 151.8 | -3.66 |
| YbRhIn5 | 4.570 | 7.390 | 154.3 | -3.44 |

* * *

## ERhZn, E = La, Ce, Pr and Nd, space group Pnma (No. 62) (±5 kJ/mol per atom)

compound  a (Å)  b (Å)  c (Å)   volume per formula unit (Å³)  E–Rh distance (Å)  formation energy (kJ/mol)
LaRhZn    7.358  4.054  16.463  61.4                          2.86               -181
CeRhZn    7.343  3.954  16.233  58.9                          2.85               -202
PrRhZn    7.250  4.005  16.251  59.0                          2.84               -194
NdRhZn    7.217  3.994  16.203  58.4                          2.83               -194

* * *

## QRu2B2, Q = Ce, Pr, Nd, Sm and Gd, space group Fddd (No. 70) (±0.05 eV per atom)

compound,a (Å),b (Å),c (Å),formation energy (eV per formula unit)
CeRu2B2,6.483,9.048,9.985,-2.64
PrRu2B2,6.491,9.061,9.961,-2.43
NdRu2B2,6.504,9.033,9.918,-2.42
SmRu2B2,6.523,8.984,9.833,-2.42
GdRu2B2,6.550,8.946,9.752,-2.42

* * *

## TRu2Si2, T = Th, U, Np and Pu, space group I4/mmm (No. 139) (±0.07 eV/atom)

| compound | a (Å) | c (Å) | volume per formula unit (Å³) | T–Ru distance (Å) | formation energy (eV/atom) |
| --- | --- | --- | --- | --- | --- |
| ThRu2Si2 | 4.189 | 9.674 | 84.9 | 3.20 | -0.944 |
| URu2Si2 | 4.127 | 9.525 | 81.1 | 3.15 | -0.752 |
| NpRu2Si2 | 4.137 | 9.568 | 81.9 | 3.16 | -0.735 |
| PuRu2Si2 | 4.138 | 9.613 | 82.3 | 3.17 | -0.784 |

* * *

## QRu3B2, Q = La, Ce, Pr, Nd, Sm, Gd, Tb, Dy, Ho, Er, Tm, Yb and Lu, space group P6/mmm (No. 191) (±0.05 eV per atom)

compound  a (Å)  c (Å)  shortest distance from Q (Å)  energy of formation (eV per formula unit)
LaRu3B2   5.563  3.022  3.02                          -2.16
CeRu3B2   5.485  3.014  3.01                          -2.90
PrRu3B2   5.524  3.010  3.01                          -2.46
NdRu3B2   5.515  3.011  3.01                          -2.45
SmRu3B2   5.499  3.006  3.01                          -2.53
GdRu3B2   5.478  3.018  3.02                          -2.50
TbRu3B2   5.467  3.012  3.01                          -2.60
DyRu3B2   5.461  3.010  3.01                          -2.63
HoRu3B2   5.453  3.010  3.01                          -2.63
ErRu3B2   5.445  3.009  3.01                          -2.64
TmRu3B2   5.444  3.004  3.00                          -2.63
YbRu3B2   5.447  2.996  3.00                          -1.95
LuRu3B2   5.430  3.005  3.01                          -2.60